Relaxed crystal structures (calculated, ±5 kJ/mol per atom)

Cr3Fe3GaAs2
Space group P-62m (No. 189), 9 atoms in the conventional cell
Cell: a = 6.031 Å, c = 3.785 Å
Cr ×3 at 0.0000 0.4263 0.5000; neighbours 1 Ga at 2.57 Å, 4 As at 2.61 Å, 6 Fe at 2.75–2.93 Å, 4 Cr at 3.11 Å
Ga ×1 at 0.0000 0.0000 0.5000; neighbours 6 Fe at 2.40 Å, 3 Cr at 2.57 Å
Fe ×3 at 0.0000 0.7564 0.0000; neighbours 2 As at 2.33 Å, 2 Ga at 2.40 Å, 2 Fe at 2.54 Å, 6 Cr at 2.75–2.93 Å
As ×2 at 0.3333 0.6667 0.0000; neighbours 3 Fe at 2.33 Å, 6 Cr at 2.61 Å
Volume 119.2 Å³ per formula unit, formation energy -39 kJ/mol

Cr3Fe3GeAs2
Space group P-62m (No. 189), 9 atoms in the conventional cell
Cell: a = 6.040 Å, c = 3.716 Å
Cr ×3 at 0.4194 0.4194 0.0000; neighbours 1 Ge at 2.53 Å, 4 As at 2.59 Å, 6 Fe at 2.74–2.88 Å, 4 Cr at 3.14 Å
Fe ×3 at 0.7538 0.7538 0.5000; neighbours 2 As at 2.32 Å, 2 Ge at 2.38 Å, 2 Fe at 2.58 Å, 6 Cr at 2.74–2.88 Å
Ge ×1 at 0.0000 0.0000 0.0000; neighbours 6 Fe at 2.38 Å, 3 Cr at 2.53 Å
As ×2 at 0.6667 0.3333 0.5000; neighbours 3 Fe at 2.32 Å, 6 Cr at 2.59 Å
Volume 117.4 Å³ per formula unit, formation energy -85 kJ/mol

Sr2CrFeAsO3
Space group P4/nmm (No. 129), 16 atoms in the conventional cell, origin choice 2
Cell: a = 3.897 Å, c = 15.714 Å
Sr ×2 at 0.2500 0.2500 0.8053; neighbours 4 O at 2.50 Å, 4 As at 3.21 Å
Sr ×2 at 0.2500 0.2500 0.5855; neighbours 9 O at 2.43–2.77 Å
Cr ×2 at 0.7500 0.7500 0.6894; neighbours 5 O at 1.89–1.96 Å
Fe ×2 at 0.2500 0.7500 0.0000; neighbours 4 As at 2.41 Å, 4 Fe at 2.76 Å
As ×2 at 0.7500 0.7500 0.9094; neighbours 4 Fe at 2.41 Å, 4 Sr at 3.21 Å
O ×4 at 0.2500 0.7500 0.7054; neighbours 2 Cr at 1.96 Å, 4 Sr at 2.50–2.71 Å
O ×2 at 0.7500 0.7500 0.5693; neighbours 1 Cr at 1.89 Å, 5 Sr at 2.43–2.77 Å
Volume 119.3 Å³ per formula unit, formation energy -1654 kJ/mol

K2Cr2AsO10
Space group P3_1 (No. 144), 45 atoms in the conventional cell
Cell: a = 7.709 Å, c = 14.447 Å
K ×3 at 0.2245 0.3506 0.4933; neighbours 8 O at 2.69–3.10 Å
K ×3 at 0.2745 0.3356 0.0030; neighbours 9 O at 2.65–3.02 Å
Cr ×3 at 0.6803 0.9129 0.0943; neighbours 4 O at 1.61–1.85 Å
Cr ×3 at 0.6604 0.9094 0.5770; neighbours 4 O at 1.60–1.86 Å
As ×3 at 0.7896 0.3092 0.9838; neighbours 4 O at 1.66–1.70 Å
O ×3 at 0.8551 0.1545 0.0383; neighbours 1 As at 1.70 Å, 1 Cr at 1.85 Å, 1 K at 2.85 Å
O ×3 at 0.8125 0.8515 0.1585; neighbours 1 Cr at 1.61 Å, 2 K at 2.76–3.02 Å
O ×3 at 0.5607 0.7498 0.0147; neighbours 1 Cr at 1.61 Å, 2 K at 2.84 Å
O ×3 at 0.5277 0.9438 0.1585; neighbours 1 Cr at 1.61 Å, 2 K at 2.69–2.78 Å
O ×3 at 0.5060 0.9832 0.6473; neighbours 1 As at 1.70 Å, 1 Cr at 1.86 Å, 2 K at 3.00–3.10 Å
O ×3 at 0.2731 0.1742 0.1867; neighbours 1 Cr at 1.60 Å, 2 K at 2.72–2.93 Å
O ×3 at 0.2613 0.7757 0.8385; neighbours 1 Cr at 1.61 Å, 2 K at 2.70–2.81 Å
O ×3 at 0.0645 0.2369 0.3154; neighbours 1 Cr at 1.61 Å, 2 K at 2.79 Å
O ×3 at 0.6702 0.2214 0.8845; neighbours 1 As at 1.66 Å, 1 K at 2.73 Å
O ×3 at 0.7247 0.3880 0.7046; neighbours 1 As at 1.68 Å, 1 K at 2.65 Å
Volume 247.8 Å³ per formula unit, formation energy -2344 kJ/mol

K3Cr2As3O12
Space group Ia-3d (No. 230), 160 atoms in the conventional cell
Cell: a = 12.517 Å
K ×24 at 0.1250 0.0000 0.2500; neighbours 8 O at 2.52–2.68 Å
Cr ×16 at 0.5000 0.5000 0.5000; neighbours 6 O at 2.02 Å
As ×24 at 0.8750 0.5000 0.7500; neighbours 4 O at 1.69 Å
O ×96 at 0.1005 0.2082 0.2947; neighbours 1 As at 1.69 Å, 1 Cr at 2.02 Å, 2 K at 2.52–2.68 Å
Volume 245.2 Å³ per formula unit, formation energy -3671 kJ/mol

MgCrAsO5
Space group P2_12_12_1 (No. 19), 32 atoms in the conventional cell
Cell: a = 5.929 Å, b = 7.863 Å, c = 8.222 Å
Mg ×4 at 0.6024 0.8339 0.6763; neighbours 4 O at 1.92–2.16 Å
Cr ×4 at 0.7520 0.7542 0.0030; neighbours 6 O at 1.90–2.04 Å
As ×4 at 0.9991 0.0762 0.8052; neighbours 4 O at 1.66–1.70 Å
O ×4 at 0.0061 0.8800 0.8921; neighbours 1 As at 1.70 Å, 2 Cr at 2.00–2.02 Å
O ×4 at 0.9809 0.2185 0.9534; neighbours 1 As at 1.66 Å, 1 Mg at 1.94 Å
O ×4 at 0.2420 0.1169 0.7069; neighbours 1 As at 1.68 Å, 1 Cr at 2.04 Å, 1 Mg at 2.16 Å
O ×4 at 0.7724 0.0666 0.6810; neighbours 1 As at 1.69 Å, 1 Cr at 2.04 Å, 1 Mg at 2.09 Å
O ×4 at 0.4978 0.8579 0.8957; neighbours 2 Cr at 1.90–1.93 Å, 1 Mg at 1.92 Å
Volume 95.8 Å³ per formula unit, formation energy -1640 kJ/mol